Pb14Nb10O39 polymorphs (computed, machine-learned potential, ±10 kcal/mol)

1) P1, 916.2 Å³ per formula unit, relative energy 0.0 kcal/mol
   Nb: 6 O at 1.84–2.18 Å
   Pb: 6 to 8 O at 2.16–3.09 Å
   O: 0 to 2 Nb at 1.84–2.18 Å, 2 to 4 Pb at 2.16–3.09 Å

2) P2_1, 982.9 Å³ per formula unit, relative energy 150.3 kcal/mol
   Nb: 5 to 6 O at 1.76–2.40 Å
   Pb: 4 to 7 O at 2.17–3.08 Å
   O: 0 to 3 Nb at 1.76–2.40 Å, 0 to 4 Pb at 2.17–3.08 Å

* * *

Pb2BP2O9 polymorphs (±7 meV/atom)

a) P2_1/c, 193.4 Å³ per formula unit, relative energy 82 meV/atom
   B: 3 O at 1.36–1.39 Å
   P: 4 O at 1.50–1.62 Å
   Pb: 7 O at 2.42–3.03 Å
   O: 0 to 1 P at 1.50–1.62 Å, 0 to 3 Pb at 2.42–3.03 Å, 0 to 1 B at 1.36–1.39 Å

b) P2_1/c, 182.3 Å³ per formula unit, relative energy 0 meV/atom
   B: 4 O at 1.46 Å
   P: 4 O at 1.51–1.59 Å
   Pb: 8 to 9 O at 2.37–3.07 Å
   O: 0 to 1 P at 1.51–1.59 Å, 0 to 3 Pb at 2.37–3.07 Å, 0 to 1 B at 1.46 Å

* * *

Pb2BiVO6 polymorphs

A) P2_1/c, 159.8 Å³ per formula unit, relative energy 0 meV/atom; a = 7.785 Å, b = 5.694 Å, c = 29.413 Å, β = 101.2 °
   V: 4 O at 1.68–1.74 Å
   Bi: 6 O at 2.16–2.71 Å
   Pb: 5 to 7 O at 2.21–3.00 Å
   O: 0 to 1 V at 1.68–1.74 Å, 1 to 3 Pb at 2.21–3.00 Å, 0 to 2 Bi at 2.16–2.71 Å
B) P2_1/c, 164.3 Å³ per formula unit, relative energy 7 meV/atom; a = 5.761 Å, b = 12.438 Å, c = 10.754 Å, β = 121.5 °
   V: 4 O at 1.69–1.74 Å
   Bi: 7 O at 2.21–2.87 Å
   Pb: 5 to 6 O at 2.27–3.05 Å
   O: 0 to 1 V at 1.69–1.74 Å, 1 to 2 Pb at 2.27–3.05 Å, 0 to 2 Bi at 2.21–2.87 Å

* * *

Pb2FeReO6 polymorphs (±1.5 kcal/mol)

a) C2/m, 122.8 Å³ per formula unit, relative energy 0.0 kcal/mol; a = 9.606 Å, b = 5.590 Å, c = 5.643 Å, β = 125.9 °
   Fe (0.000, 0.500, 0.000): 6 O at 2.01–2.05 Å
   Re (0.500, 0.500, 0.500): 6 O at 1.93–1.96 Å
   Pb (0.250, 0.500, 0.739): 12 O at 2.57–3.08 Å
   O (0.966, 0.755, 0.710): 1 Re at 1.96 Å, 1 Fe at 2.05 Å, 4 Pb at 2.57–3.01 Å
   O (0.245, 0.000, 0.801): 1 Re at 1.93 Å, 1 Fe at 2.01 Å, 4 Pb at 2.57–3.08 Å
b) I4mm, 124.8 Å³ per formula unit, relative energy 1.6 kcal/mol; a = 5.614 Å, c = 7.922 Å
   Fe (0.500, 0.500, 0.016): 6 O at 1.92–2.17 Å
   Re (0.000, 0.000, 0.005): 6 O at 1.87–1.96 Å
   Pb (0.000, 0.500, 0.289): 8 O at 2.54–2.83 Å
   O (0.254, 0.746, 0.489): 1 Re at 1.96 Å, 1 Fe at 2.02 Å, 2 Pb at 2.54 Å
   O (0.500, 0.500, 0.258): 1 Fe at 1.92 Å, 1 Re at 1.96 Å, 4 Pb at 2.82 Å
   O (0.000, 0.000, 0.241): 1 Re at 1.87 Å, 1 Fe at 2.17 Å, 4 Pb at 2.83 Å